## GPSe, G = Fe, Ru and Os, space group P2_1/c (No. 14) (calculated, from a machine-learned potential, ±0.03 eV per atom)

compound,a (Å),b (Å),c (Å),β (°),volume per formula unit (Å³),formation energy (eV per formula unit)
FePSe,5.714,5.688,5.772,112.5,43.3,-1.21
RuPSe,5.886,5.911,5.971,112.0,48.1,-1.60
OsPSe,5.916,5.924,6.002,111.9,48.8,-1.12

* * *

## Crystal structures (±3 kJ/mol per atom)

### Li10SiP2Se12
Space group P4_2mc (No. 105), 50 atoms in the conventional cell
Cell: a = 9.117 Å, c = 13.053 Å
Li ×8 at 0.7364 0.7726 0.2942; neighbours 4 Se at 2.47–2.78 Å
Li ×2 at 0.5000 0.5000 0.9438; neighbours 6 Se at 2.71–2.80 Å
Li ×2 at 0.0000 0.0000 0.5477; neighbours 6 Se at 2.70–2.88 Å
Li ×8 at 0.7587 0.2317 0.0310; neighbours 5 Se at 2.49–3.08 Å
Si ×2 at 0.0000 0.0000 0.8006; neighbours 4 Se at 2.27–2.30 Å
P ×2 at 0.5000 0.5000 0.6872; neighbours 4 Se at 2.19–2.22 Å
P ×2 at 0.5000 0.0000 0.5059; neighbours 4 Se at 2.18–2.21 Å
Se ×4 at 0.5000 0.1987 0.4094; neighbours 1 P at 2.21 Å, 5 Li at 2.64–2.94 Å
Se ×4 at 0.0000 0.6941 0.1039; neighbours 1 P at 2.18 Å, 3 Li at 2.49–2.88 Å
Se ×4 at 0.5000 0.2959 0.0952; neighbours 1 P at 2.22 Å, 3 Li at 2.57–2.71 Å
Se ×4 at 0.0000 0.7926 0.4004; neighbours 1 Si at 2.30 Å, 5 Li at 2.70–2.78 Å
Se ×4 at 0.5000 0.6992 0.7809; neighbours 1 P at 2.19 Å, 3 Li at 2.51–2.80 Å
Se ×4 at 0.0000 0.2036 0.7008; neighbours 1 Si at 2.27 Å, 5 Li at 2.47–3.08 Å
Volume 542.5 Å³ per formula unit, formation energy -2367 kJ/mol

### Li10SiP2Se12
Space group P1 (No. 1), 50 atoms in the conventional cell
Cell: a = 8.778 Å, b = 9.326 Å, c = 13.416 Å, α = 92.43 °, β = 90.58 °, γ = 90.40 °
Li ×1 at 0.9870 0.4929 0.0458; neighbours 5 Se at 2.55–2.77 Å
Li ×1 at 0.9615 0.4742 0.5747; neighbours 4 Se at 2.60–2.82 Å
Li ×1 at 0.5118 0.0443 0.4600; neighbours 5 Se at 2.60–2.79 Å
Li ×1 at 0.4975 0.0245 0.9480; neighbours 6 Se at 2.63–3.05 Å
Li ×1 at 0.2533 0.7182 0.8556; neighbours 4 Se at 2.48–2.62 Å
Li ×1 at 0.7650 0.2476 0.7295; neighbours 5 Se at 2.64–2.91 Å
Li ×1 at 0.2107 0.1698 0.2399; neighbours 4 Se at 2.48–2.57 Å
Li ×1 at 0.2394 0.2555 0.7526; neighbours 6 Se at 2.63–2.91 Å
Li ×1 at 0.7577 0.7780 0.6446; neighbours 4 Se at 2.47–2.64 Å
Li ×1 at 0.4607 0.4617 0.2520; neighbours 4 Se at 2.54–2.92 Å
Li ×1 at 0.2277 0.7735 0.6452; neighbours 4 Se at 2.44–2.65 Å
Li ×1 at 0.7073 0.7437 0.1134; neighbours 5 Se at 2.58–3.14 Å
Li ×1 at 0.2370 0.2372 0.9874; neighbours 4 Se at 2.54–2.67 Å
Li ×1 at 0.7301 0.7248 0.8559; neighbours 4 Se at 2.49–2.62 Å
Li ×1 at 0.7657 0.2686 0.3093; neighbours 4 Se at 2.47–2.59 Å
Li ×1 at 0.2754 0.7417 0.1227; neighbours 5 Se at 2.58–3.00 Å
Li ×1 at 0.7462 0.2438 0.9892; neighbours 4 Se at 2.55–2.66 Å
Li ×1 at 0.2470 0.2816 0.5176; neighbours 4 Se at 2.52–2.73 Å
Li ×1 at 0.7779 0.7814 0.3575; neighbours 4 Se at 2.54–2.75 Å
Li ×1 at 0.2421 0.7900 0.3651; neighbours 4 Se at 2.57–2.70 Å
Si ×1 at 0.9875 0.5199 0.8152; neighbours 4 Se at 2.27–2.30 Å
Si ×1 at 0.5041 0.0128 0.1791; neighbours 4 Se at 2.25–2.30 Å
P ×1 at 0.9949 0.0317 0.4972; neighbours 4 Se at 2.17–2.21 Å
P ×1 at 0.4907 0.4809 0.0087; neighbours 4 Se at 2.18–2.20 Å
P ×1 at 0.0156 0.5169 0.3155; neighbours 4 Se at 2.20–2.22 Å
P ×1 at 0.4895 0.9921 0.6912; neighbours 4 Se at 2.21 Å
Se ×1 at 0.9944 0.8139 0.5501; neighbours 1 P at 2.18 Å, 2 Li at 2.44–2.47 Å
Se ×1 at 0.0087 0.2050 0.6143; neighbours 1 P at 2.21 Å, 4 Li at 2.58–2.76 Å
Se ×1 at 0.2859 0.4587 0.1003; neighbours 1 P at 2.20 Å, 4 Li at 2.54–2.74 Å
Se ×1 at 0.6894 0.4595 0.1080; neighbours 1 P at 2.20 Å, 4 Li at 2.57–2.80 Å
Se ×1 at 0.4909 0.3068 0.8929; neighbours 1 P at 2.20 Å, 4 Li at 2.66–2.91 Å
Se ×1 at 0.4930 0.6978 0.9532; neighbours 1 P at 2.18 Å, 5 Li at 2.48–3.05 Å
Se ×1 at 0.2033 0.0580 0.4087; neighbours 1 P at 2.21 Å, 4 Li at 2.52–2.79 Å
Se ×1 at 0.7936 0.0480 0.4031; neighbours 1 P at 2.17 Å, 3 Li at 2.47–2.60 Å
Se ×1 at 0.9925 0.7044 0.9312; neighbours 1 Si at 2.27 Å, 3 Li at 2.52–2.55 Å
Se ×1 at 0.9894 0.3008 0.8878; neighbours 1 Si at 2.30 Å, 5 Li at 2.61–2.91 Å
Se ×1 at 0.2302 0.5136 0.4043; neighbours 1 P at 2.22 Å, 3 Li at 2.65–2.92 Å
Se ×1 at 0.8101 0.5087 0.4098; neighbours 1 P at 2.22 Å, 3 Li at 2.59–2.68 Å
Se ×1 at 0.4956 0.2067 0.6278; neighbours 1 P at 2.21 Å, 4 Li at 2.67–2.85 Å
Se ×1 at 0.4898 0.8187 0.5740; neighbours 1 P at 2.21 Å, 3 Li at 2.54–2.66 Å
Se ×1 at 0.2823 0.0111 0.0868; neighbours 1 Si at 2.30 Å, 4 Li at 2.57–2.67 Å
Se ×1 at 0.7144 0.0150 0.0843; neighbours 1 Si at 2.25 Å, 3 Li at 2.55–2.63 Å
Se ×1 at 0.9935 0.3313 0.2093; neighbours 1 P at 2.20 Å, 3 Li at 2.48–2.71 Å
Se ×1 at 0.0111 0.7205 0.2371; neighbours 1 P at 2.21 Å, 4 Li at 2.67–3.14 Å
Se ×1 at 0.7723 0.5296 0.7205; neighbours 1 Si at 2.27 Å, 4 Li at 2.55–2.64 Å
Se ×1 at 0.1963 0.5272 0.7165; neighbours 1 Si at 2.27 Å, 4 Li at 2.54–2.82 Å
Se ×1 at 0.5024 0.8001 0.2596; neighbours 1 Si at 2.30 Å, 4 Li at 2.70–2.75 Å
Se ×1 at 0.4897 0.1965 0.2952; neighbours 1 Si at 2.27 Å, 4 Li at 2.51–2.68 Å
Se ×1 at 0.6987 0.9794 0.7833; neighbours 1 P at 2.21 Å, 4 Li at 2.62–2.86 Å
Se ×1 at 0.2866 0.9745 0.7857; neighbours 1 P at 2.21 Å, 4 Li at 2.62–2.86 Å
Volume 548.6 Å³ per formula unit, formation energy -2393 kJ/mol

### Li10SnP2Se12
Space group P1 (No. 1), 50 atoms in the conventional cell
Cell: a = 8.913 Å, b = 9.287 Å, c = 13.537 Å, α = 92.03 °, β = 90.60 °, γ = 90.15 °
Li ×1 at 0.9877 0.5218 0.9547; neighbours 5 Se at 2.65–2.80 Å
Li ×1 at 0.9679 0.5203 0.4290; neighbours 4 Se at 2.58–2.87 Å
Li ×1 at 0.5109 0.9577 0.5418; neighbours 5 Se at 2.63–2.85 Å
Li ×1 at 0.4967 0.9871 0.0519; neighbours 6 Se at 2.69–2.95 Å
Li ×1 at 0.2563 0.2877 0.1570; neighbours 4 Se at 2.45–2.63 Å
Li ×1 at 0.7480 0.7514 0.2909; neighbours 4 Se at 2.62–2.70 Å
Li ×1 at 0.2141 0.8154 0.7569; neighbours 4 Se at 2.50–2.63 Å
Li ×1 at 0.2476 0.7491 0.2483; neighbours 6 Se at 2.66–2.98 Å
Li ×1 at 0.7545 0.2180 0.3533; neighbours 4 Se at 2.47–2.61 Å
Li ×1 at 0.4626 0.5109 0.7494; neighbours 5 Se at 2.56–2.99 Å
Li ×1 at 0.2295 0.2215 0.3632; neighbours 4 Se at 2.45–2.69 Å
Li ×1 at 0.7406 0.2633 0.8597; neighbours 4 Se at 2.62–2.76 Å
Li ×1 at 0.2450 0.7632 0.0066; neighbours 4 Se at 2.53–2.64 Å
Li ×1 at 0.7337 0.2640 0.1343; neighbours 4 Se at 2.51–2.72 Å
Li ×1 at 0.7624 0.7213 0.6841; neighbours 4 Se at 2.47–2.54 Å
Li ×1 at 0.2178 0.2628 0.9185; neighbours 5 Se at 2.57–2.99 Å
Li ×1 at 0.7463 0.7638 0.0118; neighbours 4 Se at 2.53–2.67 Å
Li ×1 at 0.2448 0.7185 0.4846; neighbours 4 Se at 2.53–2.74 Å
Li ×1 at 0.7843 0.2142 0.6245; neighbours 5 Se at 2.53–3.05 Å
Li ×1 at 0.2438 0.2121 0.6443; neighbours 4 Se at 2.60–2.69 Å
Sn ×1 at 0.9927 0.4912 0.1847; neighbours 4 Se at 2.50–2.52 Å
Sn ×1 at 0.5121 0.9931 0.8159; neighbours 4 Se at 2.49–2.53 Å
P ×1 at 0.9941 0.9647 0.5021; neighbours 4 Se at 2.17–2.21 Å
P ×1 at 0.4893 0.5174 0.9926; neighbours 4 Se at 2.18–2.21 Å
P ×1 at 0.0085 0.4808 0.6826; neighbours 4 Se at 2.20 Å
P ×1 at 0.4888 0.0097 0.3104; neighbours 4 Se at 2.20 Å
Se ×1 at 0.9903 0.1824 0.4465; neighbours 1 P at 2.18 Å, 3 Li at 2.45–3.05 Å
Se ×1 at 0.0089 0.7927 0.3855; neighbours 1 P at 2.21 Å, 4 Li at 2.59–2.86 Å
Se ×1 at 0.2879 0.5372 0.8977; neighbours 1 P at 2.21 Å, 4 Li at 2.55–2.80 Å
Se ×1 at 0.6876 0.5395 0.8981; neighbours 1 P at 2.21 Å, 4 Li at 2.59–2.83 Å
Se ×1 at 0.4927 0.6974 0.1034; neighbours 1 P at 2.21 Å, 4 Li at 2.64–2.98 Å
Se ×1 at 0.4816 0.3047 0.0554; neighbours 1 P at 2.18 Å, 4 Li at 2.45–2.99 Å
Se ×1 at 0.2016 0.9434 0.5911; neighbours 1 P at 2.21 Å, 4 Li at 2.53–2.85 Å
Se ×1 at 0.7963 0.9442 0.5929; neighbours 1 P at 2.17 Å, 3 Li at 2.47–2.63 Å
Se ×1 at 0.0003 0.2843 0.0588; neighbours 1 Sn at 2.52 Å, 4 Li at 2.61–2.73 Å
Se ×1 at 0.0003 0.7283 0.1007; neighbours 1 Sn at 2.51 Å, 4 Li at 2.56–2.96 Å
Se ×1 at 0.2180 0.4855 0.5969; neighbours 1 P at 2.21 Å, 3 Li at 2.65–2.99 Å
Se ×1 at 0.8085 0.4889 0.5849; neighbours 1 P at 2.21 Å, 3 Li at 2.54–2.63 Å
Se ×1 at 0.4880 0.7945 0.3753; neighbours 1 P at 2.21 Å, 4 Li at 2.62–2.75 Å
Se ×1 at 0.4948 0.1815 0.4266; neighbours 1 P at 2.20 Å, 3 Li at 2.54–2.65 Å
Se ×1 at 0.2683 0.9904 0.9103; neighbours 4 Li at 2.53–2.78 Å, 1 Sn at 2.53 Å
Se ×1 at 0.7327 0.0045 0.9306; neighbours 1 Sn at 2.49 Å, 3 Li at 2.53–2.69 Å
Se ×1 at 0.9876 0.6649 0.7889; neighbours 1 P at 2.20 Å, 3 Li at 2.50–2.65 Å
Se ×1 at 0.0054 0.2737 0.7589; neighbours 1 P at 2.21 Å, 4 Li at 2.69–2.86 Å
Se ×1 at 0.7588 0.4678 0.2826; neighbours 1 Sn at 2.50 Å, 4 Li at 2.54–2.74 Å
Se ×1 at 0.2162 0.4761 0.2986; neighbours 1 Sn at 2.51 Å, 4 Li at 2.55–2.87 Å
Se ×1 at 0.5208 0.2189 0.7166; neighbours 1 Sn at 2.53 Å, 4 Li at 2.65–2.78 Å
Se ×1 at 0.4894 0.7823 0.6941; neighbours 4 Li at 2.50–2.68 Å, 1 Sn at 2.52 Å
Se ×1 at 0.6940 0.0147 0.2202; neighbours 1 P at 2.21 Å, 4 Li at 2.61–2.87 Å
Se ×1 at 0.2877 0.0284 0.2156; neighbours 1 P at 2.20 Å, 4 Li at 2.58–2.93 Å
Volume 559.9 Å³ per formula unit, formation energy -2338 kJ/mol